Crystal structures (computed, ±0.03 eV/atom)

### Cd2Hg2S2O11
Space group P2/c (No. 13), 34 atoms in the conventional cell
Cell: a = 7.452 Å, b = 6.170 Å, c = 11.585 Å, β = 117.41 °
Cd ×4 at 0.7602 0.5078 0.0760; neighbours 5 O at 2.20–2.32 Å
Hg ×2 at 0.5000 0.2795 0.2500; neighbours 4 O at 2.04–2.78 Å
Hg ×2 at 0.5000 0.0000 0.0000; neighbours 4 O at 2.03–2.73 Å
S ×4 at 0.8414 0.7627 0.3538; neighbours 4 O at 1.45–1.50 Å
O ×4 at 0.5020 0.2972 0.0751; neighbours 2 Hg at 2.03 Å, 2 Cd at 2.28–2.32 Å
O ×2 at 0.0000 0.2197 0.2500
O ×4 at 0.7272 0.7371 0.4292; neighbours 1 S at 1.48 Å, 1 Cd at 2.20 Å, 1 Hg at 2.73 Å
O ×4 at 0.8162 0.5553 0.2797; neighbours 1 S at 1.50 Å, 1 Cd at 2.22 Å
O ×4 at 0.0593 0.7839 0.4428; neighbours 1 S at 1.48 Å, 1 Cd at 2.24 Å
O ×4 at 0.7610 0.9453 0.2654; neighbours 1 S at 1.45 Å, 1 Hg at 2.78 Å
Volume 236.5 Å³ per formula unit, formation energy -1.108 eV/atom

### CdHg2SO6
Space group P-1 (No. 2), 20 atoms in the conventional cell
Cell: a = 6.763 Å, b = 7.155 Å, c = 7.295 Å, α = 73.46 °, β = 66.88 °, γ = 63.30 °
Cd ×2 at 0.6677 0.8690 0.7780; neighbours 6 O at 2.23–2.40 Å
Hg ×2 at 0.1560 0.3589 0.7814; neighbours 3 O at 1.99–2.76 Å
Hg ×2 at 0.3422 0.6366 0.2188; neighbours 4 O at 2.00–2.75 Å
S ×2 at 0.2045 0.8639 0.6977; neighbours 4 O at 1.46–1.48 Å
O ×2 at 0.0376 0.1018 0.1729; neighbours 1 S at 1.48 Å, 1 Cd at 2.26 Å
O ×2 at 0.5514 0.7993 0.1380; neighbours 2 Hg at 2.02–2.03 Å, 2 Cd at 2.27–2.40 Å
O ×2 at 0.3446 0.8134 0.8311; neighbours 1 S at 1.48 Å, 1 Cd at 2.26 Å, 1 Hg at 2.75 Å
O ×2 at 0.7909 0.9381 0.4371; neighbours 1 S at 1.48 Å, 1 Cd at 2.27 Å
O ×2 at 0.8495 0.5294 0.7332; neighbours 2 Hg at 1.99 Å, 1 Cd at 2.23 Å
O ×2 at 0.7008 0.3115 0.4172; neighbours 1 S at 1.46 Å, 2 Hg at 2.67–2.76 Å
Volume 143.7 Å³ per formula unit, formation energy -1.196 eV/atom

---

Crystal structures (±1.2 kcal/mol per atom)

### CdHg2SeO6
Space group P-1 (No. 2), 20 atoms in the conventional cell
Cell: a = 6.880 Å, b = 7.144 Å, c = 7.433 Å, α = 74.76 °, β = 68.16 °, γ = 64.07 °
Cd ×2 at 0.3339 0.1368 0.2119; neighbours 6 O at 2.23–2.40 Å
Hg ×2 at 0.8439 0.6439 0.2087; neighbours 3 O at 2.00–2.69 Å
Hg ×2 at 0.6579 0.3589 0.7924; neighbours 4 O at 2.02–2.70 Å
Se ×2 at 0.7988 0.1332 0.3117; neighbours 4 O at 1.63–1.65 Å
O ×2 at 0.6349 0.2121 0.1709; neighbours 1 Se at 1.64 Å, 1 Cd at 2.26 Å, 1 Hg at 2.70 Å
O ×2 at 0.4490 0.1987 0.8613; neighbours 2 Hg at 2.02–2.05 Å, 2 Cd at 2.29–2.40 Å
O ×2 at 0.9393 0.9273 0.8324; neighbours 1 Se at 1.65 Å, 1 Cd at 2.27 Å
O ×2 at 0.7747 0.9205 0.4537; neighbours 1 Se at 1.64 Å, 1 Cd at 2.29 Å
O ×2 at 0.2714 0.6763 0.5673; neighbours 1 Se at 1.63 Å, 2 Hg at 2.59–2.69 Å
O ×2 at 0.1513 0.4784 0.2421; neighbours 2 Hg at 2.00–2.02 Å, 1 Cd at 2.23 Å
Volume 151.4 Å³ per formula unit, formation energy -201 kcal/mol

---

### CdHg2SeO6
Space group P-1 (No. 2), 20 atoms in the conventional cell
Cell: a = 6.866 Å, b = 7.150 Å, c = 7.675 Å, α = 110.59 °, β = 97.50 °, γ = 115.08 °
Cd ×2 at 0.3326 0.7239 0.7880; neighbours 6 O at 2.21–2.52 Å
Hg ×2 at 0.3064 0.2227 0.7961; neighbours 3 O at 2.01–2.70 Å
Hg ×2 at 0.1839 0.7656 0.2009; neighbours 3 O at 2.00–2.64 Å
Se ×2 at 0.8080 0.6831 0.6981; neighbours 4 O at 1.63–1.65 Å
O ×2 at 0.7526 0.4254 0.5434; neighbours 1 Se at 1.64 Å, 1 Cd at 2.26 Å
O ×2 at 0.6198 0.6439 0.8142; neighbours 1 Se at 1.65 Å, 1 Cd at 2.28 Å, 1 Hg at 2.70 Å
O ×2 at 0.5117 0.0942 0.8414; neighbours 2 Hg at 2.03 Å, 2 Cd at 2.24–2.52 Å
O ×2 at 0.1956 0.1554 0.4064; neighbours 1 Se at 1.63 Å, 1 Hg at 2.64 Å
O ×2 at 0.1371 0.3945 0.8009; neighbours 2 Hg at 2.00 Å, 1 Cd at 2.21 Å
O ×2 at 0.0616 0.8137 0.8622; neighbours 1 Se at 1.65 Å, 1 Cd at 2.29 Å
Volume 150.8 Å³ per formula unit, formation energy -199 kcal/mol

---

### PmCdHg2
Space group Fm-3m (No. 225), 16 atoms in the conventional cell
Cell: a = 7.143 Å
Pm ×4 at 0.0000 0.0000 0.0000; neighbours 8 Hg at 3.09 Å, 6 Cd at 3.57 Å
Cd ×4 at 0.5000 0.5000 0.5000; neighbours 8 Hg at 3.09 Å, 6 Pm at 3.57 Å
Hg ×8 at 0.7500 0.7500 0.2500; neighbours 4 Pm at 3.09 Å, 4 Cd at 3.09 Å
Volume 91.1 Å³ per formula unit, formation energy -50 kcal/mol
Same arrangement of atoms: Li2CaSi, LiCaTl2, Mg2CeSm, ErTmIn2